## Relaxed crystal structures (calculated, machine-learned potential, ±0.05 eV per atom)

### Cu19Sn16
Space group P1 (No. 1), 35 atoms in the conventional cell
Cell: a = 7.224 Å, b = 9.757 Å, c = 9.777 Å, α = 117.40 °, β = 90.02 °, γ = 90.10 °
Cu ×1 at 0.7574 0.3105 0.1935; neighbours 3 Cu at 2.51–2.66 Å, 6 Sn at 2.64–2.78 Å
Cu ×1 at 0.2544 0.1872 0.8099; neighbours 4 Cu at 2.53–2.70 Å, 6 Sn at 2.68–2.84 Å
Cu ×1 at 0.2500 0.6869 0.8124; neighbours 4 Cu at 2.53–2.72 Å, 6 Sn at 2.71–2.84 Å
Cu ×1 at 0.7471 0.8154 0.1874; neighbours 3 Cu at 2.51–2.68 Å, 6 Sn at 2.67–2.82 Å
Cu ×1 at 0.2594 0.4460 0.0586; neighbours 3 Cu at 2.50–2.61 Å, 6 Sn at 2.59–2.79 Å
Cu ×1 at 0.7735 0.0583 0.9412; neighbours 4 Cu at 2.55–2.63 Å, 6 Sn at 2.65–2.84 Å
Cu ×1 at 0.7262 0.5586 0.9427; neighbours 3 Cu at 2.54–2.60 Å, 6 Sn at 2.61–2.87 Å
Cu ×1 at 0.2314 0.9392 0.0588; neighbours 4 Cu at 2.53–2.64 Å, 6 Sn at 2.64–2.87 Å
Cu ×1 at 0.2326 0.1890 0.3150; neighbours 3 Cu at 2.52–2.64 Å, 6 Sn at 2.66–2.82 Å
Cu ×1 at 0.7258 0.3155 0.6856; neighbours 3 Cu at 2.54–2.60 Å, 6 Sn at 2.66–2.79 Å
Cu ×1 at 0.7739 0.8156 0.6815; neighbours 3 Cu at 2.54–2.62 Å, 6 Sn at 2.67–2.74 Å
Cu ×1 at 0.2590 0.6829 0.3133; neighbours 2 Cu at 2.50–2.56 Å, 6 Sn at 2.63–2.77 Å
Cu ×1 at 0.7437 0.0665 0.4312; neighbours 3 Cu at 2.51–2.64 Å, 6 Sn at 2.65–2.79 Å
Cu ×1 at 0.2534 0.4325 0.5664; neighbours 3 Cu at 2.52–2.65 Å, 6 Sn at 2.66–2.81 Å
Cu ×1 at 0.2581 0.9307 0.5688; neighbours 3 Cu at 2.53–2.62 Å, 6 Sn at 2.66–2.85 Å
Cu ×1 at 0.7552 0.5652 0.4323; neighbours 2 Cu at 2.51–2.54 Å, 6 Sn at 2.64–2.72 Å
Cu ×1 at 0.0909 0.9379 0.8098; neighbours 5 Sn at 2.60–2.73 Å, 6 Cu at 2.62–2.72 Å
Cu ×1 at 0.4119 0.4371 0.8125; neighbours 6 Cu at 2.60–2.71 Å, 5 Sn at 2.60–2.73 Å
Cu ×1 at 0.9130 0.0625 0.1900; neighbours 5 Sn at 2.59–2.75 Å, 6 Cu at 2.62–2.68 Å
Sn ×1 at 0.0987 0.2141 0.0703; neighbours 8 Cu at 2.59–2.80 Å, 2 Sn at 3.31–3.33 Å
Sn ×1 at 0.5954 0.2981 0.9460; neighbours 7 Cu at 2.63–2.79 Å, 4 Sn at 3.31–3.46 Å
Sn ×1 at 0.9070 0.7837 0.9283; neighbours 8 Cu at 2.61–2.80 Å, 2 Sn at 3.22–3.29 Å
Sn ×1 at 0.4093 0.7090 0.0785; neighbours 7 Cu at 2.66–2.76 Å, 3 Sn at 3.29–3.44 Å
Sn ×1 at 0.5530 0.0641 0.1838; neighbours 7 Cu at 2.60–2.84 Å, 4 Sn at 3.29–3.36 Å
Sn ×1 at 0.0518 0.4358 0.8140; neighbours 7 Cu at 2.60–2.84 Å, 4 Sn at 3.22–3.38 Å
Sn ×1 at 0.4504 0.9373 0.8152; neighbours 7 Cu at 2.60–2.85 Å, 4 Sn at 3.28–3.46 Å
Sn ×1 at 0.9176 0.5629 0.1841; neighbours 6 Cu at 2.69–2.77 Å, 5 Sn at 3.33–3.46 Å
Sn ×1 at 0.5911 0.8144 0.4384; neighbours 6 Cu at 2.68–2.73 Å, 4 Sn at 3.39–3.46 Å
Sn ×1 at 0.0944 0.6676 0.5455; neighbours 7 Cu at 2.63–2.77 Å, 3 Sn at 3.26–3.44 Å
Sn ×1 at 0.4081 0.1688 0.5444; neighbours 7 Cu at 2.66–2.75 Å, 3 Sn at 3.30–3.39 Å
Sn ×1 at 0.9120 0.3310 0.4584; neighbours 7 Cu at 2.66–2.75 Å, 3 Sn at 3.26–3.35 Å
Sn ×1 at 0.0860 0.9262 0.3257; neighbours 7 Cu at 2.59–2.87 Å, 4 Sn at 3.30–3.38 Å
Sn ×1 at 0.5863 0.5780 0.6778; neighbours 7 Cu at 2.62–2.87 Å, 4 Sn at 3.28–3.40 Å
Sn ×1 at 0.9095 0.0763 0.6774; neighbours 7 Cu at 2.61–2.85 Å, 4 Sn at 3.29–3.43 Å
Sn ×1 at 0.4225 0.4333 0.3114; neighbours 6 Cu at 2.70–2.79 Å, 5 Sn at 3.31–3.43 Å
Volume 611.8 Å³ per formula unit, formation energy -2.22 eV per formula unit

### Cu5Sn4
Space group C2 (No. 5), 54 atoms in the conventional cell
Cell: a = 12.584 Å, b = 7.262 Å, c = 10.181 Å, β = 90.30 °
Cu ×2 at 0.5000 0.1809 0.5000; neighbours 5 Sn at 2.60–2.74 Å, 6 Cu at 2.61–2.71 Å
Cu ×4 at 0.9919 0.0141 0.8769; neighbours 3 Cu at 2.51–2.66 Å, 6 Sn at 2.67–2.76 Å
Cu ×4 at 0.9934 0.9990 0.6256; neighbours 4 Cu at 2.56–2.64 Å, 6 Sn at 2.67–2.82 Å
Cu ×4 at 0.8304 0.8555 0.7506; neighbours 5 Sn at 2.61–2.75 Å, 6 Cu at 2.62–2.70 Å
Cu ×4 at 0.6742 0.0119 0.8774; neighbours 3 Cu at 2.51–2.62 Å, 6 Sn at 2.60–2.84 Å
Cu ×4 at 0.6662 0.0195 0.6258; neighbours 4 Cu at 2.56–2.71 Å, 6 Sn at 2.68–2.85 Å
Cu ×4 at 0.8396 0.5399 0.6259; neighbours 4 Cu at 2.56–2.62 Å, 6 Sn at 2.61–2.87 Å
Cu ×4 at 0.8324 0.5344 0.8768; neighbours 3 Cu at 2.51–2.66 Å, 6 Sn at 2.66–2.83 Å
Sn ×2 at 0.5000 0.8228 0.5000; neighbours 7 Cu at 2.60–2.87 Å, 4 Sn at 3.33–3.37 Å
Sn ×2 at 0.0000 0.3496 0.0000; neighbours 6 Cu at 2.74–2.79 Å, 6 Sn at 3.31–3.43 Å
Sn ×4 at 0.8359 0.2142 0.7486; neighbours 7 Cu at 2.61–2.85 Å, 4 Sn at 3.24–3.42 Å
Sn ×4 at 0.6795 0.3656 0.5192; neighbours 8 Cu at 2.61–2.80 Å, 2 Sn at 3.24–3.28 Å
Sn ×4 at 0.6681 0.3553 0.9798; neighbours 7 Cu at 2.66–2.75 Å, 3 Sn at 3.21–3.33 Å
Sn ×4 at 0.5104 0.1704 0.7691; neighbours 8 Cu at 2.60–2.81 Å, 2 Sn at 3.21–3.31 Å
Sn ×4 at 0.6504 0.6773 0.7490; neighbours 7 Cu at 2.61–2.87 Å, 4 Sn at 3.28–3.43 Å
Volume 155.1 Å³ per formula unit, formation energy -0.56 eV per formula unit

### Cu41Sn11
Space group F-43m (No. 216), 416 atoms in the conventional cell
Cell: a = 17.880 Å
Cu ×16 at 0.1658 0.6658 0.1658
Cu ×16 at 0.8067 0.8067 0.3067
Cu ×16 at 0.9165 0.9165 0.9165
Cu ×16 at 0.9149 0.9149 0.4149
Cu ×48 at 0.8956 0.8956 0.7788
Cu ×48 at 0.9069 0.9069 0.2674
Cu ×48 at 0.8408 0.8408 0.0122
Cu ×24 at 0.9221 0.7500 0.7500
Cu ×16 at 0.7993 0.7993 0.7993
Cu ×24 at 0.0716 0.7500 0.7500
Cu ×16 at 0.0552 0.0552 0.0552
Cu ×24 at 0.8262 0.5000 0.0000
Cu ×16 at 0.0515 0.5515 0.0515
Sn ×16 at 0.1622 0.6622 0.6622
Sn ×48 at 0.8408 0.8408 0.5171
Sn ×24 at 0.8187 0.0000 0.0000
Volume 714.5 Å³ per formula unit, formation energy -2.65 eV per formula unit